G2V2O7 in Fd-3m (No. 227): G = Nd, Gd, Dy and Tm (calculated, from a machine-learned potential, ±3 kJ/mol per atom)

| compound | a (Å) | volume per formula unit (Å³) | G–O distance (Å) | formation energy from the elements (kJ/mol) |
| --- | --- | --- | --- | --- |
| Nd2V2O7 | 10.156 | 130.9 | 2.20 | −3324 |
| Gd2V2O7 | 10.044 | 126.7 | 2.17 | −3358 |
| Dy2V2O7 | 9.978 | 124.2 | 2.16 | −3388 |
| Tm2V2O7 | 9.909 | 121.6 | 2.15 | −3401 |

---

A2WO6 in P2_12_12_1 (No. 19): A = La, Nd, Sm, Gd, Tb, Dy and Ho (±0.03 eV per atom)

| compound | a (Å) | b (Å) | c (Å) | A–O distance (Å) | energy of formation (eV per formula unit) |
| --- | --- | --- | --- | --- | --- |
| La2WO6 | 5.450 | 9.368 | 10.320 | 2.36 | -29.28 |
| Nd2WO6 | 5.344 | 9.208 | 10.131 | 2.30 | -29.14 |
| Sm2WO6 | 5.297 | 9.145 | 10.045 | 2.27 | -29.14 |
| Gd2WO6 | 5.262 | 9.095 | 9.966 | 2.26 | -29.24 |
| Tb2WO6 | 5.232 | 9.052 | 9.923 | 2.24 | -29.39 |
| Dy2WO6 | 5.209 | 9.029 | 9.892 | 2.23 | -29.49 |
| Ho2WO6 | 5.191 | 9.000 | 9.852 | 2.22 | -29.60 |